Relaxed crystal structures (calculated, machine-learned potential, ±0.05 eV per atom)

### Mg14HfCu
Space group P-6m2 (No. 187), 16 atoms in the conventional cell
Cell: a = 6.308 Å, c = 9.971 Å
Hf ×1 at 0.0000 0.0000 0.5000; neighbours 12 Mg at 3.10–3.15 Å
Mg ×3 at 0.9952 0.4976 0.0000; neighbours 10 Mg at 3.06–3.20 Å, 2 Cu at 3.15 Å
Mg ×3 at 0.0095 0.5047 0.5000; neighbours 10 Mg at 3.05–3.24 Å, 2 Hf at 3.15 Å
Mg ×6 at 0.1597 0.8403 0.2432; neighbours 1 Cu at 2.99 Å, 10 Mg at 3.02–3.29 Å, 1 Hf at 3.10 Å
Mg ×2 at 0.6667 0.3333 0.2583; neighbours 12 Mg at 3.05–3.16 Å
Cu ×1 at 0.0000 0.0000 0.0000; neighbours 12 Mg at 2.99–3.15 Å
Volume 343.7 Å³ per formula unit, formation energy 0.87 eV per formula unit
Same arrangement of atoms: SrMg14Hf, Mg14CoBi, Mg14MoCd, Mg14FeSb

### Mg14HfCu
Space group Amm2 (No. 38), 32 atoms in the conventional cell
Cell: a = 10.012 Å, b = 6.184 Å, c = 11.105 Å
Hf ×2 at 0.5000 0.0000 0.6795; neighbours 10 Mg at 3.03–3.20 Å, 2 Cu at 3.11 Å
Mg ×2 at 0.0000 0.5000 0.6677; neighbours 12 Mg at 3.09–3.24 Å
Mg ×2 at 0.0000 0.0000 0.6661; neighbours 12 Mg at 3.09–3.20 Å
Mg ×4 at 0.5000 0.7395 0.4308; neighbours 1 Cu at 2.88 Å, 8 Mg at 2.96–3.22 Å, 2 Hf at 3.16–3.20 Å
Mg ×4 at 0.0000 0.7546 0.4170; neighbours 12 Mg at 3.04–3.33 Å
Mg ×8 at 0.2586 0.7512 0.5839; neighbours 10 Mg at 2.96–3.31 Å, 1 Cu at 2.98 Å, 1 Hf at 3.06 Å
Mg ×4 at 0.2756 0.0000 0.3201; neighbours 1 Cu at 2.91 Å, 11 Mg at 3.03–3.33 Å
Mg ×4 at 0.2486 0.5000 0.3309; neighbours 1 Hf at 3.03 Å, 11 Mg at 3.09–3.21 Å
Cu ×2 at 0.5000 0.5000 0.6536; neighbours 8 Mg at 2.88–2.98 Å, 2 Hf at 3.11 Å
Volume 343.8 Å³ per formula unit, formation energy 0.92 eV per formula unit

### Mg14CuHfO16
Space group P4/mmm (No. 123), 32 atoms in the conventional cell
Cell: a = 8.509 Å, c = 4.217 Å
Hf ×1 at 0.0000 0.0000 0.0000; neighbours 6 O at 2.11–2.14 Å
Mg ×2 at 0.5000 0.0000 0.0000; neighbours 6 O at 1.99–2.11 Å
Mg ×4 at 0.5000 0.7448 0.5000; neighbours 6 O at 2.08–2.17 Å
Mg ×4 at 0.0000 0.7393 0.5000; neighbours 6 O at 2.04–2.22 Å
Mg ×4 at 0.7393 0.7393 0.0000; neighbours 6 O at 2.05–2.22 Å
Cu ×1 at 0.5000 0.5000 0.0000; neighbours 6 O at 2.11–2.27 Å
O ×4 at 0.7662 0.5000 0.0000; neighbours 5 Mg at 1.99–2.12 Å, 1 Cu at 2.27 Å
O ×4 at 0.7484 0.0000 0.0000; neighbours 5 Mg at 2.11–2.22 Å, 1 Hf at 2.14 Å
O ×4 at 0.7509 0.7509 0.5000; neighbours 6 Mg at 2.11–2.14 Å
O ×1 at 0.5000 0.5000 0.5000; neighbours 4 Mg at 2.08 Å, 2 Cu at 2.11 Å
O ×2 at 0.5000 0.0000 0.5000; neighbours 6 Mg at 2.04–2.17 Å
O ×1 at 0.0000 0.0000 0.5000; neighbours 2 Hf at 2.11 Å, 4 Mg at 2.22 Å
Volume 305.4 Å³ per formula unit, formation energy -93.13 eV per formula unit
Same arrangement of atoms: CaMg14YO16, KMg14CoO16, Mg14HfTiO16, Mg14CoFeO16

### Mg6CuHfO8
Space group P4/mmm (No. 123), 16 atoms in the conventional cell
Cell: a = 4.272 Å, c = 8.822 Å
Hf ×1 at 0.0000 0.0000 0.5000; neighbours 6 O at 2.05–2.14 Å
Mg ×1 at 0.5000 0.5000 0.0000; neighbours 6 O at 2.14–2.19 Å
Mg ×1 at 0.5000 0.5000 0.5000; neighbours 6 O at 2.14–2.22 Å
Mg ×4 at 0.5000 0.0000 0.7711; neighbours 6 O at 2.02–2.39 Å
Cu ×1 at 0.0000 0.0000 0.0000; neighbours 6 O at 2.14–2.36 Å
O ×2 at 0.0000 0.0000 0.7329; neighbours 1 Hf at 2.05 Å, 4 Mg at 2.16 Å, 1 Cu at 2.36 Å
O ×2 at 0.5000 0.5000 0.7515; neighbours 6 Mg at 2.14–2.22 Å
O ×2 at 0.5000 0.0000 0.0000; neighbours 4 Mg at 2.02–2.14 Å, 2 Cu at 2.14 Å
O ×2 at 0.5000 0.0000 0.5000; neighbours 4 Mg at 2.14–2.39 Å, 2 Hf at 2.14 Å
Volume 161.0 Å³ per formula unit, formation energy -43.24 eV per formula unit
Same arrangement of atoms: Mg6CoNbO8, Mg6FeTiO8, Mg6NiSnO8, Mg6CuNbO8

### NaCuHfWO6
Space group F-43m (No. 216), 40 atoms in the conventional cell
Cell: a = 7.898 Å
Na ×4 at 0.2500 0.2500 0.7500; neighbours 12 O at 2.79 Å
Hf ×4 at 0.0000 0.0000 0.0000; neighbours 6 O at 2.05 Å
Cu ×4 at 0.7500 0.2500 0.7500
W ×4 at 0.0000 0.0000 0.5000; neighbours 6 O at 1.90 Å
O ×24 at 0.7594 0.5000 0.0000; neighbours 1 W at 1.90 Å, 1 Hf at 2.05 Å, 2 Na at 2.79 Å
Volume 123.2 Å³ per formula unit, formation energy -23.25 eV per formula unit

### NaCuHf2Se5
Space group Cmcm (No. 63), 36 atoms in the conventional cell
Cell: a = 3.769 Å, b = 13.497 Å, c = 16.132 Å
Na ×4 at 0.5000 0.4666 0.7500; neighbours 8 Se at 3.00–3.48 Å
Hf ×8 at 0.5000 0.2909 0.4016; neighbours 6 Se at 2.66–2.70 Å
Cu ×4 at 0.5000 0.1780 0.7500; neighbours 4 Se at 2.41–2.45 Å
Se ×8 at 0.5000 0.3433 0.9393; neighbours 3 Hf at 2.66–2.68 Å, 1 Na at 3.48 Å
Se ×4 at 0.5000 0.2064 0.2500; neighbours 2 Cu at 2.45 Å, 2 Hf at 2.70 Å, 2 Na at 3.00 Å
Se ×8 at 0.5000 0.0749 0.8721; neighbours 1 Cu at 2.41 Å, 2 Hf at 2.66 Å, 2 Na at 3.09 Å
Volume 205.1 Å³ per formula unit, formation energy -12.15 eV per formula unit


### NaCuHfSe3
Space group Pnma (No. 62), 24 atoms in the conventional cell
Cell: a = 13.358 Å, b = 3.810 Å, c = 10.204 Å
Na ×4 at 0.2278 0.2500 0.5431
Hf ×4 at 0.0112 0.2500 0.8218
Cu ×4 at 0.4916 0.2500 0.0912
Se ×4 at 0.1030 0.2500 0.0643
Se ×4 at 0.3933 0.2500 0.8788
Se ×4 at 0.3598 0.2500 0.2552
Volume 129.9 Å³ per formula unit, formation energy -7.53 eV per formula unit

### HfCuP
Space group P3m1 (No. 156), 3 atoms in the conventional cell
Cell: a = 3.543 Å, c = 5.650 Å
Hf ×1 at 0.0000 0.0000 0.9846
Cu ×1 at 0.3333 0.6667 0.6358
P ×1 at 0.3333 0.6667 0.2365
Volume 61.4 Å³ per formula unit, formation energy -0.12 eV per formula unit

### HfRh2Cu
Space group Fm-3m (No. 225), 16 atoms in the conventional cell
Cell: a = 6.163 Å
Hf ×4 at 0.0000 0.0000 0.0000
Cu ×4 at 0.5000 0.0000 0.0000
Rh ×8 at 0.2500 0.2500 0.2500
Volume 58.5 Å³ per formula unit, formation energy -2.53 eV per formula unit

### Hf5CuSb3
Space group P6_3/mcm (No. 193), 18 atoms in the conventional cell
Cell: a = 8.465 Å, c = 5.712 Å
Hf ×4 at 0.3333 0.6667 0.5000
Hf ×6 at 0.7342 0.0000 0.2500
Cu ×2 at 0.0000 0.0000 0.0000
Sb ×6 at 0.3850 0.0000 0.2500
Volume 177.2 Å³ per formula unit, formation energy -5.74 eV per formula unit